## Relaxed crystal structures (calculated, ±1.2 kcal/mol per atom)

### Fe3O2F4
Space group C2/m (No. 12), 36 atoms in the conventional cell
Cell: a = 8.859 Å, b = 6.849 Å, c = 7.035 Å, β = 110.27 °
Fe ×4 at 0.6721 0.0000 0.6645; neighbours 2 O at 1.87–1.92 Å, 4 F at 2.02 Å
Fe ×4 at 0.3534 0.0000 0.8247; neighbours 3 O at 1.89–2.01 Å, 3 F at 2.06–2.09 Å
Fe ×2 at 0.0000 0.0000 0.0000; neighbours 6 F at 1.92–2.08 Å
Fe ×2 at 0.5000 0.5000 0.5000; neighbours 2 O at 2.01 Å, 4 F at 2.08–2.13 Å
O ×4 at 0.2356 0.0000 0.5378; neighbours 3 Fe at 1.87–2.01 Å
O ×4 at 0.5763 0.0000 0.8714; neighbours 3 Fe at 1.89–2.01 Å
F ×8 at 0.3328 0.2999 0.8247; neighbours 3 Fe at 2.02–2.08 Å
F ×4 at 0.8853 0.0000 0.1873; neighbours 3 Fe at 1.92–2.09 Å
F ×4 at 0.5000 0.1891 0.5000; neighbours 3 Fe at 2.03–2.13 Å
Volume 100.1 Å³ per formula unit, formation energy -450 kcal/mol

### Zr3Cu4Si4
Space group Immm (No. 71), 22 atoms in the conventional cell
Cell: a = 3.920 Å, b = 6.365 Å, c = 13.031 Å
Zr ×4 at 0.5000 0.5000 0.3755; neighbours 8 Si at 2.82–3.40 Å, 6 Cu at 2.83–2.95 Å, 5 Zr at 3.25–3.92 Å
Zr ×2 at 0.5000 0.0000 0.5000; neighbours 6 Si at 2.78–2.81 Å, 8 Cu at 3.20 Å, 6 Zr at 3.57–3.92 Å
Cu ×8 at 0.0000 0.1922 0.3302; neighbours 4 Si at 2.33–2.46 Å, 3 Cu at 2.45–2.96 Å, 5 Zr at 2.83–3.20 Å
Si ×4 at 0.0000 0.3088 0.5000; neighbours 2 Cu at 2.33 Å, 1 Si at 2.43 Å, 6 Zr at 2.78–2.82 Å
Si ×4 at 0.5000 0.0000 0.2845; neighbours 6 Cu at 2.39–2.46 Å, 5 Zr at 2.81–3.40 Å
Volume 162.6 Å³ per formula unit, formation energy -153 kcal/mol

### NaMg6Zn
Space group Amm2 (No. 38), 16 atoms in the conventional cell
Cell: a = 5.081 Å, b = 6.385 Å, c = 11.045 Å
Na ×2 at 0.0000 0.5000 0.1661; neighbours 10 Mg at 3.16–3.20 Å, 2 Zn at 3.19 Å
Mg ×4 at 0.0000 0.7522 0.9162; neighbours 8 Mg at 3.12–3.22 Å, 2 Zn at 3.14–3.24 Å, 2 Na at 3.18 Å
Mg ×4 at 0.5000 0.7592 0.0857; neighbours 8 Mg at 3.08–3.31 Å, 2 Zn at 3.09 Å, 2 Na at 3.16 Å
Mg ×2 at 0.5000 0.5000 0.8312; neighbours 10 Mg at 3.12–3.26 Å, 2 Zn at 3.15 Å
Mg ×2 at 0.5000 0.5000 0.3366; neighbours 10 Mg at 3.12–3.23 Å, 2 Na at 3.16 Å
Zn ×2 at 0.0000 0.5000 0.6621; neighbours 10 Mg at 3.09–3.24 Å, 2 Na at 3.19 Å
Volume 179.2 Å³ per formula unit, formation energy 11 kcal/mol


## Relaxed crystal structure (±3 kJ/mol per atom)

### LiSb2P5O18
Space group P-1 (No. 2), 52 atoms in the conventional cell
Cell: a = 6.441 Å, b = 9.713 Å, c = 9.776 Å, α = 96.00 °, β = 95.08 °, γ = 91.74 °
Li ×2 at 0.0667 0.1630 0.6755
Sb ×2 at 0.7467 0.6547 0.5855
Sb ×2 at 0.6531 0.2303 0.0309
P ×2 at 0.8381 0.7147 0.9128
P ×2 at 0.2022 0.0227 0.3943
P ×2 at 0.2716 0.5955 0.6542
P ×2 at 0.5449 0.9804 0.2178
P ×2 at 0.1823 0.5780 0.1962
O ×2 at 0.9606 0.2088 0.0271
O ×2 at 0.0567 0.6424 0.6075
O ×2 at 0.3223 0.1340 0.7582
O ×2 at 0.5656 0.9662 0.6552
O ×2 at 0.6282 0.0637 0.9050
O ×2 at 0.2183 0.1739 0.4860
O ×2 at 0.3111 0.6111 0.8141
O ×2 at 0.1903 0.9133 0.4868
O ×2 at 0.6483 0.1181 0.1803
O ×2 at 0.2924 0.5197 0.3244
O ×2 at 0.4411 0.6710 0.5871
O ×2 at 0.9928 0.3356 0.7758
O ×2 at 0.7663 0.7496 0.7699
O ×2 at 0.7225 0.5608 0.3993
O ×2 at 0.0516 0.0131 0.2712
O ×2 at 0.1025 0.4404 0.0974
O ×2 at 0.6526 0.7377 0.9958
O ×2 at 0.3474 0.6394 0.1105
Volume 302.7 Å³ per formula unit, formation energy -5357 kJ/mol